## Crystal structures (computed, from a machine-learned potential, ±0.7 kcal/mol per atom)

### NaBrO3
Space group P2_12_12_1 (No. 19), 20 atoms in the conventional cell
Cell: a = 5.852 Å, b = 8.194 Å, c = 8.310 Å
Na ×4; neighbours 3 O at 2.22–2.74 Å
Br ×4; neighbours 1 O at 1.81 Å
O ×4; neighbours 1 Br at 1.81 Å, 2 Na at 2.22–2.24 Å
O ×4; neighbours 1 O at 1.21 Å, 1 Na at 2.74 Å
O ×4; neighbours 1 O at 1.21 Å
Volume 99.6 Å³ per formula unit, formation energy -60 kcal/mol

### Na3BrO
Space group Pm-3m (No. 221), 5 atoms in the conventional cell
Cell: a = 4.528 Å
Na ×3; neighbours 2 O at 2.26 Å, 4 Br at 3.20 Å
Br ×1; neighbours 12 Na at 3.20 Å
O ×1; neighbours 6 Na at 2.26 Å
Volume 92.8 Å³ per formula unit, formation energy -186 kcal/mol
Same arrangement of atoms: Rb3ClO, RbMgF3, CsPbI3, Ba3SbN

### NaBrO2
Space group P2_1/c (No. 14), 16 atoms in the conventional cell
Cell: a = 4.347 Å, b = 11.061 Å, c = 6.285 Å, β = 117.52 °
Na ×4; neighbours 5 O at 2.38–2.57 Å
Br ×4; neighbours 2 O at 1.72 Å
O ×4; neighbours 1 Br at 1.74 Å, 3 Na at 2.41–2.57 Å
O ×4; neighbours 1 Br at 1.72 Å, 2 Na at 2.38–2.42 Å
Volume 67.0 Å³ per formula unit, formation energy -61 kcal/mol

### Na2TeBr6O6
Space group P1 (No. 1), 15 atoms in the conventional cell
Cell: a = 7.301 Å, b = 7.891 Å, c = 7.980 Å, α = 65.67 °, β = 70.55 °, γ = 70.00 °
Na ×1; neighbours 4 O at 2.24–2.95 Å, 2 Br at 2.97 Å
Na ×1; neighbours 4 O at 2.23–2.67 Å, 2 Br at 3.02–3.08 Å
Te ×1; neighbours 6 Br at 2.55–2.98 Å
Br ×1; neighbours 1 O at 1.79 Å, 1 Te at 2.97 Å
Br ×1; neighbours 1 Te at 2.55 Å, 1 Na at 3.08 Å
Br ×1; neighbours 1 Te at 2.56 Å, 1 Na at 3.02 Å
Br ×1; neighbours 1 O at 1.79 Å, 1 Te at 2.98 Å
Br ×1; neighbours 1 Te at 2.68 Å, 1 Na at 2.97 Å
Br ×1; neighbours 1 Te at 2.67 Å, 1 Na at 2.98 Å
O ×1; neighbours 1 O at 1.21 Å, 1 Na at 2.95 Å
O ×1; neighbours 1 O at 1.21 Å, 1 Na at 2.66 Å
O ×1; neighbours 1 O at 1.21 Å, 1 Na at 2.67 Å
O ×1; neighbours 1 O at 1.21 Å, 1 Na at 2.85 Å
O ×1; neighbours 1 Br at 1.79 Å, 2 Na at 2.23 Å
O ×1; neighbours 1 Br at 1.79 Å, 2 Na at 2.23 Å
Volume 383.6 Å³ per formula unit, formation energy -159 kcal/mol

### NaZnBr3O5
Space group P1 (No. 1), 10 atoms in the conventional cell
Cell: a = 6.160 Å, b = 6.273 Å, c = 6.359 Å, α = 61.00 °, β = 67.83 °, γ = 83.92 °
Na ×1; neighbours 4 O at 2.32–2.48 Å, 1 Br at 3.01 Å
Zn ×1; neighbours 3 O at 1.90–2.10 Å, 1 Br at 2.32 Å
Br ×1; neighbours 1 O at 1.72 Å
Br ×1; neighbours 1 O at 1.83 Å
Br ×1; neighbours 1 Zn at 2.32 Å, 1 Na at 3.01 Å
O ×1; neighbours 1 O at 1.34 Å, 1 Zn at 2.08 Å, 1 Na at 2.48 Å
O ×1; neighbours 1 Br at 1.72 Å, 1 Na at 2.39 Å
O ×1; neighbours 1 O at 1.35 Å, 1 Zn at 2.10 Å, 1 Na at 2.48 Å
O ×1; neighbours 2 O at 1.34 Å
O ×1; neighbours 1 Br at 1.83 Å, 1 Zn at 1.90 Å, 1 Na at 2.32 Å
Volume 198.1 Å³ per formula unit, formation energy -96 kcal/mol

### Rb2NaPrBr6
Space group Fm-3m (No. 225), 40 atoms in the conventional cell
Cell: a = 11.307 Å
Rb ×8; neighbours 12 Br at 4.00 Å
Na ×4; neighbours 6 Br at 2.81 Å
Pr ×4; neighbours 6 Br at 2.84 Å
Br ×24; neighbours 1 Na at 2.81 Å, 1 Pr at 2.84 Å, 4 Rb at 4.00 Å
Volume 361.4 Å³ per formula unit, formation energy -467 kcal/mol
Same arrangement of atoms: K2LiTaI6, Cs2CaSnCl6, Ba2CePuO6, Ba2TbMoO6

### Rb2NaTaBr6
Space group Fm-3m (No. 225), 40 atoms in the conventional cell
Cell: a = 10.842 Å
Rb ×8; neighbours 12 Br at 3.83 Å
Na ×4; neighbours 6 Br at 2.81 Å
Ta ×4; neighbours 6 Br at 2.61 Å
Br ×24; neighbours 1 Ta at 2.61 Å, 1 Na at 2.81 Å, 4 Rb at 3.83 Å
Volume 318.6 Å³ per formula unit, formation energy -343 kcal/mol
Same arrangement of atoms: Rb2NaInBr6, Cs2NaSbCl6, Eu2FeSnO6, Ba2NdMoO6

### Na3ScBr6
Space group Fm-3m (No. 225), 40 atoms in the conventional cell
Cell: a = 10.782 Å
Na ×8
Na ×4; neighbours 6 Br at 2.78 Å
Sc ×4; neighbours 6 Br at 2.61 Å
Br ×24; neighbours 1 Sc at 2.61 Å, 1 Na at 2.78 Å
Volume 313.4 Å³ per formula unit, formation energy -401 kcal/mol
Same arrangement of atoms: Na3AuF6, Na3AuCl6, Na3DyCl6, Na3GaBr6